# Crystal structure (computed, from a machine-learned potential, ±0.7 kcal/mol per atom)

### NaHoTi2O6
Space group Pmn2_1 (No. 31), 20 atoms in the conventional cell
Cell: a = 7.534 Å, b = 5.464 Å, c = 5.265 Å
Na ×2 at 0.0000 0.7175 0.4971; neighbours 9 O at 2.26–3.05 Å
Ho ×2 at 0.0000 0.1802 0.0155; neighbours 9 O at 2.27–3.10 Å
Ti ×4 at 0.7471 0.2653 0.5141; neighbours 6 O at 1.87–2.09 Å
O ×4 at 0.8011 0.4437 0.1893; neighbours 2 Ti at 1.87–2.01 Å, 1 Ho at 2.27 Å, 2 Na at 2.64–2.67 Å
O ×4 at 0.2106 0.9602 0.2812; neighbours 2 Ti at 1.89–2.09 Å, 1 Na at 2.36 Å, 2 Ho at 2.43–2.62 Å
O ×2 at 0.0000 0.7741 0.9214; neighbours 2 Ti at 1.94 Å, 2 Na at 2.26–3.05 Å, 1 Ho at 2.27 Å
O ×2 at 0.0000 0.2755 0.5969; neighbours 2 Ti at 1.96 Å, 2 Ho at 2.27–3.10 Å, 1 Na at 2.47 Å
Volume 108.4 Å³ per formula unit, formation energy -766 kcal/mol

* * *

# Crystal structures (±0.03 eV/atom)

### NaHoS2
Space group R-3m (No. 166), 12 atoms in the conventional cell
Cell: a = 3.948 Å, c = 19.683 Å
Na ×3 at 0.3333 0.6667 0.1667; neighbours 6 S at 2.90 Å
Ho ×3 at 0.0000 0.0000 0.0000; neighbours 6 S at 2.73 Å
S ×6 at 0.6667 0.3333 0.0759; neighbours 3 Ho at 2.73 Å, 3 Na at 2.90 Å
Volume 88.6 Å³ per formula unit, formation energy −2.140 eV/atom

### NaHoSe2
Space group R-3m (No. 166), 12 atoms in the conventional cell
Cell: a = 4.110 Å, c = 20.526 Å
Na ×3 at 0.6667 0.3333 0.8333; neighbours 6 Se at 3.01 Å
Ho ×3 at 0.0000 0.0000 0.0000; neighbours 6 Se at 2.85 Å
Se ×6 at 0.0000 0.0000 0.7434; neighbours 3 Ho at 2.85 Å, 3 Na at 3.01 Å
Volume 100.1 Å³ per formula unit, formation energy −1.980 eV/atom

### Ho2ScNbO7
Space group Imma (No. 74), 44 atoms in the conventional cell
Cell: a = 7.199 Å, b = 7.363 Å, c = 10.273 Å
Ho ×4 at 0.2500 0.2500 0.7500; neighbours 8 O at 2.19–2.58 Å
Ho ×4 at 0.5000 0.5000 0.5000; neighbours 8 O at 2.27–2.51 Å
Sc ×4 at 0.2500 0.2500 0.2500; neighbours 6 O at 2.08–2.10 Å
Nb ×4 at 0.5000 0.5000 0.0000; neighbours 6 O at 1.96–1.98 Å
O ×16 at 0.2029 0.4713 0.3743; neighbours 1 Nb at 1.96 Å, 1 Sc at 2.10 Å, 2 Ho at 2.44–2.51 Å
O ×4 at 0.5000 0.7500 0.6481; neighbours 2 Sc at 2.08 Å, 2 Ho at 2.39 Å
O ×4 at 0.0000 0.2500 0.5700; neighbours 2 Nb at 1.98 Å, 2 Ho at 2.58 Å
O ×4 at 0.5000 0.7500 0.3707; neighbours 4 Ho at 2.19–2.27 Å
Volume 136.1 Å³ per formula unit, formation energy −3.643 eV/atom